## Relaxed crystal structure (computed, from a machine-learned potential, ±0.05 eV/atom)

### WMn2Ge
Space group Imm2 (No. 44), 8 atoms in the conventional cell
Cell: a = 3.298 Å, b = 4.006 Å, c = 8.065 Å
Mn ×2 at 0.0000 0.5000 0.9986; neighbours 4 Ge at 2.56–2.89 Å, 6 Mn at 2.59–3.30 Å, 4 W at 2.59 Å
Mn ×2 at 0.5000 0.5000 0.2464; neighbours 6 Mn at 2.59–3.30 Å, 4 Ge at 2.60 Å, 4 W at 2.62–2.83 Å
Ge ×2 at 0.0000 0.0000 0.2562; neighbours 8 Mn at 2.56–2.89 Å, 4 W at 2.65–2.80 Å
W ×2 at 0.5000 0.0000 0.9984; neighbours 8 Mn at 2.59–2.83 Å, 4 Ge at 2.65–2.80 Å, 4 W at 3.30–4.01 Å
Volume 53.3 Å³ per formula unit, formation energy 0.052 eV/atom